Isostructural Na3JTaSi3O12, J = Ti, Zr and Hf, Cc (No. 9) (computed, from a machine-learned potential, ±0.03 eV/atom)

| compound | a (Å) | b (Å) | c (Å) | β (°) | volume per formula unit (Å³) | formation energy (eV/atom) |
| --- | --- | --- | --- | --- | --- | --- |
| Na3TiTaSi3O12 | 15.372 | 8.857 | 8.849 | 124.8 | 247.4 | -2.969 |
| Na3ZrTaSi3O12 | 15.604 | 9.041 | 8.965 | 125.0 | 259.1 | -3.046 |
| Na3HfTaSi3O12 | 15.571 | 9.023 | 8.962 | 124.9 | 258.2 | -3.065 |

Isostructural Na6CoQ4, Q = O, S and Se, P6_3mc (No. 186) (±0.03 eV per atom)

compound,a (Å),c (Å),volume per formula unit (Å³),formation energy (eV per formula unit)
Na6CoO4,7.533,5.813,142.9,-15.71
Na6CoS4,8.854,6.841,232.2,-12.65
Na6CoSe4,9.234,7.104,262.3,-12.11

Isostructural Na6XS4, X = Mn, Fe, Co and Zn, P6_3mc (No. 186) (±3 kJ/mol per atom)

compound  a (Å)  c (Å)  volume per formula unit (Å³)  formation energy from the elements (kJ/mol)
Na6MnS4   8.950  6.908  239.6                         -1360
Na6FeS4   8.890  6.869  235.1                         -1232
Na6CoS4   8.854  6.841  232.2                         -1220
Na6ZnS4   8.871  6.849  233.4                         -1340